Crystal structures (computed, ±0.05 eV per atom)

### Li2Al2HSi4O14
Space group P1 (No. 1), 23 atoms in the conventional cell
Cell: a = 4.886 Å, b = 7.430 Å, c = 8.619 Å, α = 114.77 °, β = 90.03 °, γ = 91.08 °
Li ×1 at 0.1425 0.1936 0.3966; neighbours 4 O at 1.94–2.29 Å
Li ×1 at 0.6228 0.8806 0.7765; neighbours 4 O at 1.95–2.25 Å
Al ×1 at 0.6167 0.1307 0.1913; neighbours 4 O at 1.71–1.76 Å
Al ×1 at 0.1517 0.1106 0.7100; neighbours 4 O at 1.74 Å
Si ×1 at 0.6509 0.9778 0.4719; neighbours 4 O at 1.62 Å
Si ×1 at 0.1123 0.9514 0.9864; neighbours 4 O at 1.62 Å
Si ×1 at 0.5853 0.5516 0.2029; neighbours 4 O at 1.58–1.63 Å
Si ×1 at 0.0857 0.5437 0.9896; neighbours 4 O at 1.60 Å
H ×1 at 0.3893 0.4831 0.7300; neighbours 1 O at 1.00 Å
O ×1 at 0.9697 0.0908 0.1658; neighbours 1 Si at 1.62 Å, 1 Al at 1.75 Å, 1 Li at 1.99 Å
O ×1 at 0.5020 0.0771 0.3604; neighbours 1 Si at 1.62 Å, 1 Al at 1.75 Å, 1 Li at 1.94 Å
O ×1 at 0.5289 0.3724 0.2531; neighbours 1 Si at 1.58 Å, 1 Al at 1.71 Å
O ×1 at 0.4418 0.9796 0.0007; neighbours 1 Si at 1.62 Å, 1 Al at 1.76 Å, 1 Li at 1.97 Å
O ×1 at 0.4658 0.9989 0.6344; neighbours 1 Si at 1.62 Å, 1 Al at 1.75 Å, 1 Li at 1.95 Å
O ×1 at 0.0201 0.7231 0.9365; neighbours 2 Si at 1.62 Å
O ×1 at 0.7095 0.7452 0.3597; neighbours 2 Si at 1.61 Å
O ×1 at 0.9448 0.0882 0.5377; neighbours 1 Si at 1.62 Å, 1 Al at 1.74 Å, 1 Li at 1.95 Å
O ×1 at 0.8028 0.4771 0.0466; neighbours 2 Si at 1.60–1.63 Å
O ×1 at 0.9976 0.9972 0.8305; neighbours 1 Si at 1.62 Å, 1 Al at 1.75 Å, 1 Li at 1.98 Å
O ×1 at 0.2122 0.3649 0.8263; neighbours 1 Si at 1.61 Å, 1 Al at 1.75 Å
O ×1 at 0.3080 0.6212 0.1427; neighbours 2 Si at 1.61 Å
O ×1 at 0.2505 0.5224 0.5472; neighbours 1 O at 1.33 Å, 1 Li at 2.29 Å
O ×1 at 0.4346 0.5727 0.6725; neighbours 1 H at 1.00 Å, 1 O at 1.33 Å, 1 Li at 2.25 Å
Volume 284.1 Å³ per formula unit, formation energy −63.87 eV per formula unit

---

### LiAlHSi2O7
Space group P1 (No. 1), 24 atoms in the conventional cell
Cell: a = 4.885 Å, b = 7.416 Å, c = 8.655 Å, α = 115.20 °, β = 90.31 °, γ = 90.55 °
Li ×1 at 0.1230 0.1913 0.4069; neighbours 4 O at 1.90–2.24 Å
Li ×1 at 0.6067 0.8604 0.7717; neighbours 4 O at 2.00–2.09 Å
Al ×1 at 0.6028 0.1332 0.1949; neighbours 4 O at 1.74–1.75 Å
Al ×1 at 0.1387 0.1079 0.7136; neighbours 4 O at 1.74 Å
Si ×1 at 0.6368 0.9807 0.4750; neighbours 4 O at 1.61 Å
Si ×1 at 0.0978 0.9530 0.9891; neighbours 4 O at 1.62 Å
Si ×1 at 0.5805 0.5557 0.1994; neighbours 4 O at 1.60 Å
Si ×1 at 0.0781 0.5427 0.9879; neighbours 4 O at 1.60–1.62 Å
H ×1 at 0.3550 0.4815 0.4410; neighbours 1 O at 0.99 Å
H ×1 at 0.4079 0.4881 0.7316; neighbours 1 O at 0.98 Å
O ×1 at 0.9561 0.0944 0.1700; neighbours 1 Si at 1.63 Å, 1 Al at 1.75 Å, 1 Li at 2.03 Å
O ×1 at 0.4893 0.0831 0.3648; neighbours 1 Si at 1.62 Å, 1 Al at 1.75 Å, 1 Li at 1.94 Å
O ×1 at 0.5204 0.3816 0.2583; neighbours 1 Si at 1.60 Å, 1 Al at 1.74 Å
O ×1 at 0.4270 0.9834 0.0052; neighbours 1 Si at 1.62 Å, 1 Al at 1.75 Å, 1 Li at 2.04 Å
O ×1 at 0.4491 0.9906 0.6316; neighbours 1 Si at 1.62 Å, 1 Al at 1.75 Å, 1 Li at 2.00 Å
O ×1 at 0.0061 0.7242 0.9391; neighbours 2 Si at 1.61 Å
O ×1 at 0.7046 0.7488 0.3562; neighbours 2 Si at 1.61–1.62 Å
O ×1 at 0.9284 0.0906 0.5443; neighbours 1 Si at 1.61 Å, 1 Al at 1.74 Å, 1 Li at 1.90 Å
O ×1 at 0.7975 0.4735 0.0455; neighbours 2 Si at 1.61 Å
O ×1 at 0.9819 0.9975 0.8337; neighbours 1 Si at 1.62 Å, 1 Al at 1.75 Å, 1 Li at 2.04 Å
O ×1 at 0.2075 0.3612 0.8293; neighbours 1 Si at 1.60 Å, 1 Al at 1.74 Å
O ×1 at 0.2994 0.6241 0.1426; neighbours 2 Si at 1.61 Å
O ×1 at 0.2445 0.5137 0.5443; neighbours 1 H at 0.99 Å, 1 O at 1.46 Å, 1 Li at 2.24 Å
O ×1 at 0.4669 0.5651 0.6693; neighbours 1 H at 0.98 Å, 1 O at 1.46 Å, 1 Li at 2.09 Å
Volume 141.8 Å³ per formula unit, formation energy −32.95 eV per formula unit

---

### Li2Al2HSi4O14
Space group P1 (No. 1), 23 atoms in the conventional cell
Cell: a = 4.957 Å, b = 7.528 Å, c = 8.622 Å, α = 114.19 °, β = 90.06 °, γ = 90.38 °
Li ×1 at 0.1202 0.8415 0.5976; neighbours 4 O at 1.89–2.02 Å
Li ×1 at 0.6296 0.0777 0.1931; neighbours 4 O at 1.91–2.15 Å
Al ×1 at 0.6152 0.8590 0.7903; neighbours 4 O at 1.73–1.76 Å
Al ×1 at 0.1425 0.8832 0.2738; neighbours 4 O at 1.71–1.76 Å
Si ×1 at 0.6412 0.0177 0.5115; neighbours 4 O at 1.62 Å
Si ×1 at 0.1162 0.0438 0.9986; neighbours 4 O at 1.62 Å
Si ×1 at 0.5959 0.4370 0.7856; neighbours 4 O at 1.61 Å
Si ×1 at 0.1004 0.4538 0.0031; neighbours 4 O at 1.58–1.62 Å
H ×1 at 0.2948 0.5458 0.5759; neighbours 1 O at 0.99 Å
O ×1 at 0.9590 0.9189 0.8213; neighbours 1 Si at 1.62 Å, 1 Al at 1.75 Å, 1 Li at 1.95 Å
O ×1 at 0.4984 0.9145 0.6232; neighbours 1 Si at 1.62 Å, 1 Al at 1.76 Å, 1 Li at 1.94 Å
O ×1 at 0.5527 0.6121 0.7273; neighbours 1 Si at 1.61 Å, 1 Al at 1.73 Å
O ×1 at 0.4365 0.9975 0.9769; neighbours 1 Si at 1.62 Å, 1 Al at 1.76 Å, 1 Li at 1.96 Å
O ×1 at 0.4533 0.9991 0.3521; neighbours 1 Si at 1.62 Å, 1 Al at 1.76 Å, 1 Li at 1.91 Å
O ×1 at 0.0581 0.2734 0.0577; neighbours 2 Si at 1.62 Å
O ×1 at 0.6963 0.2469 0.6259; neighbours 2 Si at 1.61 Å
O ×1 at 0.9317 0.9199 0.4463; neighbours 1 Si at 1.62 Å, 1 Al at 1.75 Å, 1 Li at 1.89 Å
O ×1 at 0.8147 0.4995 0.9369; neighbours 2 Si at 1.61 Å
O ×1 at 0.9957 0.9921 0.1495; neighbours 1 Si at 1.62 Å, 1 Al at 1.75 Å, 1 Li at 1.92 Å
O ×1 at 0.2042 0.6404 0.1598; neighbours 1 Si at 1.58 Å, 1 Al at 1.71 Å
O ×1 at 0.3121 0.3819 0.8470; neighbours 2 Si at 1.61 Å
O ×1 at 0.1322 0.5477 0.5093; neighbours 1 H at 0.99 Å, 1 Li at 2.02 Å
O ×1 at 0.6492 0.3897 0.2904; neighbours 1 Li at 2.15 Å
Volume 293.5 Å³ per formula unit, formation energy −61.08 eV per formula unit

---

### LiAlH2SiO5
Space group Pna2_1 (No. 33), 40 atoms in the conventional cell
Cell: a = 10.460 Å, b = 8.061 Å, c = 4.947 Å
Li ×4 at 0.8084 0.1834 0.8214; neighbours 4 O at 1.92–1.98 Å
Al ×4 at 0.8447 0.5840 0.8250; neighbours 4 O at 1.74–1.76 Å
Si ×4 at 0.6417 0.8721 0.8261; neighbours 4 O at 1.61–1.63 Å
H ×4 at 0.4832 0.5068 0.6719; neighbours 1 O at 0.97 Å
H ×4 at 0.4849 0.6757 0.1825; neighbours 1 O at 0.97 Å
O ×4 at 0.9939 0.6701 0.8900; neighbours 1 Si at 1.61 Å, 1 Al at 1.74 Å
O ×4 at 0.7281 0.7209 0.9398; neighbours 1 Si at 1.62 Å, 1 Al at 1.74 Å, 1 Li at 1.95 Å
O ×4 at 0.8179 0.5423 0.4823; neighbours 1 Si at 1.63 Å, 1 Al at 1.75 Å, 1 Li at 1.92 Å
O ×4 at 0.8318 0.3963 0.0053; neighbours 1 Si at 1.62 Å, 1 Al at 1.76 Å, 1 Li at 1.96 Å
O ×4 at 0.4819 0.4133 0.7954; neighbours 2 H at 0.97 Å, 1 Li at 1.98 Å
Volume 104.3 Å³ per formula unit, formation energy −25.69 eV per formula unit


Crystal structure (±0.05 eV/atom)

LiAlH2SiO5
Space group Pna2_1 (No. 33), 40 atoms in the conventional cell
Cell: a = 10.417 Å, b = 8.104 Å, c = 4.948 Å
Li ×4 at 0.1902 0.3148 0.7315; neighbours 4 O at 1.91–1.97 Å
Al ×4 at 0.3446 0.4155 0.2259; neighbours 4 O at 1.73–1.76 Å
Si ×4 at 0.1441 0.1253 0.2246; neighbours 4 O at 1.61–1.63 Å
H ×4 at 0.9737 0.3304 0.8592; neighbours 1 O at 0.97 Å
H ×4 at 0.9797 0.4507 0.6075; neighbours 1 O at 0.97 Å
O ×4 at 0.4955 0.3345 0.1627; neighbours 1 Si at 1.61 Å, 1 Al at 1.73 Å
O ×4 at 0.2298 0.2763 0.1093; neighbours 1 Si at 1.62 Å, 1 Al at 1.74 Å, 1 Li at 1.94 Å
O ×4 at 0.3153 0.4560 0.5679; neighbours 1 Si at 1.63 Å, 1 Al at 1.75 Å, 1 Li at 1.91 Å
O ×4 at 0.3272 0.6017 0.0450; neighbours 1 Si at 1.62 Å, 1 Al at 1.76 Å, 1 Li at 1.97 Å
O ×4 at 0.0225 0.4174 0.7727; neighbours 2 H at 0.97 Å, 1 Li at 1.95 Å
Volume 104.4 Å³ per formula unit, formation energy -2.570 eV/atom